Lowest-energy products of mixtures of solids, 0 K (calculated, from a machine-learned potential)

2 In2O3 + 3 Mn -> 2 In + 2 MnO + MnIn2O4
Formation energies (kcal/mol): In2O3 −222; Mn 0; In 0; MnO −94; MnIn2O4 −318.
ΔE = 2×(0) + 2×(−94) + 1×(−318) − 2×(−222) − 3×(0) = −62 ± 6 kcal/mol

CuCl2 + AuCl3: no products of lower energy found

Y2S3 + Sc -> ScS + 2 YS
Formation energies (kcal/mol): Y2S3 −280.9; Sc 0.0; ScS −96.2; YS −105.4.
ΔE = 1×(−96.2) + 2×(−105.4) − 1×(−280.9) − 1×(0.0) ≈ −26 ± 5 kcal/mol


In2O3 + Sn: no products of lower energy found

Ho2O3 + TcO2: no products of lower energy found

8 PuS2 + 3 Cr -> Cr3S4 + 4 Pu2S3
Formation energies (kcal/mol): PuS2 -124.7; Cr 0.0; Cr3S4 -144.3; Pu2S3 -250.6.
ΔE = 1×(-144.3) + 4×(-250.6) − 8×(-124.7) − 3×(0.0) ≈ -149 ± 50 kcal/mol

CsBr + GaBr3 -> CsGaBr4
Formation energies (kcal/mol): CsBr -96; GaBr3 -89; CsGaBr4 -201.
ΔE = 1×(-201) − 1×(-96) − 1×(-89) = -16 ± 1 kcal/mol

Hg2Cl2 + PCl5 -> 2 HgCl2 + PCl3
Formation energies (kcal/mol): Hg2Cl2 -62.9; PCl5 -104.5; HgCl2 -55.0; PCl3 -76.3.
ΔE = 2×(-55.0) + 1×(-76.3) − 1×(-62.9) − 1×(-104.5) ≈ -19 ± 1.7 kcal/mol

3 ZnBr2 + 2 Pr -> 3 Zn + 2 PrBr3
Formation energies (kcal/mol): ZnBr2 -76.58; Pr 0.00; Zn 0.00; PrBr3 -202.64.
ΔE = 3×(0.00) + 2×(-202.64) − 3×(-76.58) − 2×(0.00) ≈ -176 ± 5 kcal/mol


In2O3 + 6 Li ⟶ 2 In + 3 Li2O   -9.06 ± 0.2 eV
5 InF3 + 3 Ta ⟶ 5 In + 3 TaF5   -4.84 ± 0.5 eV


In2O3 + Pt: no products of lower energy found
2 UCl6 + 3 Cd ⟶ 3 CdCl2 + 2 UCl3   -7.94 ± 0.3 eV
XeF2 + HoF3: no products of lower energy found
RuO2 + MnO2: no products of lower energy found
Ge3N4 + 4 Lu ⟶ 3 Ge + 4 LuN   -14.85 ± 0.9 eV
CeN + GaN: no products of lower energy found
FeBr2 + Tc: no products of lower energy found
3 Sb2O5 + 10 In ⟶ 6 Sb + 5 In2O3   -16.47 ± 0.6 eV